Er2TiO5 polymorphs (computed, machine-learned potential, ±5 kJ/mol)

A) Cmcm, 113.6 Å³ per formula unit, energy above the lowest 78.6 kJ/mol; a = 4.030 Å, b = 10.904 Å, c = 10.341 Å
   Er: 6 O at 2.16–2.36 Å
   Ti: 6 O at 1.85–2.10 Å
   O: 1 to 2 Ti at 1.85–2.10 Å, 2 to 3 Er at 2.16–2.36 Å

B) Cm, 99.9 Å³ per formula unit, energy above the lowest 90.0 kJ/mol; a = 12.652 Å, b = 7.196 Å, c = 17.564 Å, β = 91.2 °
   Er: 6 to 8 O at 2.09–3.15 Å
   Ti: 6 O at 1.83–2.24 Å
   O: 0 to 2 Ti at 1.83–2.24 Å, 1 to 4 Er at 2.09–3.15 Å

C) Pnma, 104.5 Å³ per formula unit, energy above the lowest 0.0 kJ/mol; a = 10.231 Å, b = 3.655 Å, c = 11.180 Å
   Er: 7 O at 2.25–2.34 Å
   Ti: 5 O at 1.77–1.94 Å
   O: 2 to 4 Er at 2.25–2.34 Å, 0 to 2 Ti at 1.77–1.94 Å

D) C2/c, 102.0 Å³ per formula unit, energy above the lowest 71.1 kJ/mol; a = 11.633 Å, b = 5.199 Å, c = 7.401 Å, β = 114.3 °
   Er: 7 O at 2.16–3.17 Å
   Ti: 6 O at 1.93–2.04 Å
   O: 1 to 2 Ti at 1.93–2.04 Å, 2 to 3 Er at 2.16–3.17 Å

E) Cc, 103.0 Å³ per formula unit, energy above the lowest 70.3 kJ/mol; a = 11.621 Å, b = 5.225 Å, c = 7.473 Å, β = 114.8 °
   Er: 6 O at 2.15–2.53 Å
   Ti: 6 O at 1.89–2.25 Å
   O: 1 to 2 Ti at 1.89–2.25 Å, 2 to 3 Er at 2.15–2.53 Å

F) Pnma, 100.5 Å³ per formula unit, energy above the lowest 20.6 kJ/mol; a = 7.380 Å, b = 3.571 Å, c = 15.252 Å
   Er: 6 to 8 O at 2.19–3.13 Å
   Ti: 6 O at 1.82–2.43 Å
   O: 1 to 4 Er at 2.19–3.13 Å, 0 to 3 Ti at 1.82–2.43 Å